# Isostructural Mg14EMn, E = Ti, Zr and Hf, Amm2 (No. 38) (calculated, ±0.05 eV per atom)

compound,a (Å),b (Å),c (Å),volume per formula unit (Å³),E–Mg distance (Å),formation energy from the elements (eV per formula unit)
Mg14TiMn,10.095,6.260,10.965,346.4,3.03,1.05
Mg14ZrMn,10.135,6.285,11.088,353.2,3.08,0.70
Mg14HfMn,10.141,6.266,11.052,351.1,3.08,0.98